# Relaxed crystal structures (computed, from a machine-learned potential, ±0.05 eV per atom)

### Nb32N27
Space group R-3m (No. 166), 177 atoms in the conventional cell
Cell: a = 3.088 Å, c = 242.377 Å
Nb ×6 at 0.0000 0.0000 0.7661; neighbours 3 N at 2.17 Å
Nb ×6 at 0.3333 0.6667 0.7765; neighbours 6 N at 2.19 Å
Nb ×6 at 0.6667 0.3333 0.7869; neighbours 6 N at 2.19 Å
Nb ×6 at 0.0000 0.0000 0.7973; neighbours 3 N at 2.17 Å
Nb ×6 at 0.3333 0.6667 0.8076; neighbours 3 N at 2.17 Å
Nb ×6 at 0.6667 0.3333 0.8179; neighbours 6 N at 2.18 Å
Nb ×6 at 0.0000 0.0000 0.8282; neighbours 3 N at 2.17 Å
Nb ×6 at 0.6667 0.3333 0.9108; neighbours 3 N at 2.16 Å
Nb ×6 at 0.0000 0.0000 0.9212; neighbours 6 N at 2.18–2.19 Å
Nb ×6 at 0.3333 0.6667 0.9316; neighbours 6 N at 2.20 Å
Nb ×6 at 0.6667 0.3333 0.9422; neighbours 6 N at 2.19 Å
Nb ×6 at 0.0000 0.0000 0.9527; neighbours 6 N at 2.19 Å
Nb ×6 at 0.3333 0.6667 0.9632; neighbours 6 N at 2.19 Å
Nb ×6 at 0.6667 0.3333 0.9737; neighbours 6 N at 2.19 Å
Nb ×6 at 0.0000 0.0000 0.9842; neighbours 6 N at 2.19 Å
Nb ×6 at 0.3333 0.6667 0.9947; neighbours 6 N at 2.19 Å
N ×6 at 0.6667 0.3333 0.7712; neighbours 6 Nb at 2.17–2.20 Å
N ×6 at 0.0000 0.0000 0.7817; neighbours 6 Nb at 2.19 Å
N ×6 at 0.3333 0.6667 0.7922; neighbours 6 Nb at 2.17–2.20 Å
N ×6 at 0.0000 0.0000 0.8127; neighbours 6 Nb at 2.17 Å
N ×6 at 0.3333 0.6667 0.8231; neighbours 6 Nb at 2.17 Å
N ×6 at 0.3333 0.6667 0.9159; neighbours 6 Nb at 2.16–2.19 Å
N ×6 at 0.6667 0.3333 0.9263; neighbours 6 Nb at 2.18–2.20 Å
N ×6 at 0.0000 0.0000 0.9369; neighbours 6 Nb at 2.20 Å
N ×6 at 0.3333 0.6667 0.9474; neighbours 6 Nb at 2.19 Å
N ×6 at 0.6667 0.3333 0.9579; neighbours 6 Nb at 2.19 Å
N ×6 at 0.0000 0.0000 0.9685; neighbours 6 Nb at 2.19 Å
N ×6 at 0.3333 0.6667 0.9790; neighbours 6 Nb at 2.19 Å
N ×6 at 0.6667 0.3333 0.9895; neighbours 6 Nb at 2.19 Å
N ×3 at 0.0000 0.0000 0.0000; neighbours 6 Nb at 2.19 Å
Volume 667.3 Å³ per formula unit, formation energy -58.84 eV per formula unit

---

### Nb8N5
Space group P4/mmm (No. 123), 13 atoms in the conventional cell
Cell: a = 4.334 Å, c = 8.668 Å
Nb ×2 at 0.5000 0.5000 0.2499; neighbours 4 N at 2.17 Å
Nb ×2 at 0.0000 0.0000 0.7431; neighbours 5 N at 2.17–2.23 Å
Nb ×2 at 0.0000 0.5000 0.5000; neighbours 2 N at 2.18 Å
Nb ×2 at 0.5000 0.0000 0.0000; neighbours 4 N at 2.16 Å
N ×4 at 0.0000 0.5000 0.2490; neighbours 6 Nb at 2.16–2.18 Å
N ×1 at 0.0000 0.0000 0.0000; neighbours 6 Nb at 2.17–2.23 Å
Volume 162.8 Å³ per formula unit, formation energy -12.52 eV per formula unit

---

### NbN
Space group P6_3/mmc (No. 194), 4 atoms in the conventional cell
Cell: a = 2.955 Å, c = 5.551 Å
Nb ×2 at 0.6667 0.3333 0.7500; neighbours 6 N at 2.20 Å
N ×2 at 0.0000 0.0000 0.5000; neighbours 6 Nb at 2.20 Å
Volume 21.0 Å³ per formula unit, formation energy -2.43 eV per formula unit